## Crystal structures (computed, ±5 kJ/mol per atom)

### MgTiCu2
Space group Cm (No. 8), 8 atoms in the conventional cell
Cell: a = 9.753 Å, b = 2.766 Å, c = 4.620 Å, β = 107.10 °
Mg ×2 at 0.6066 0.5000 0.9436
Ti ×2 at 0.3939 0.5000 0.3045
Cu ×2 at 0.6452 0.0000 0.4687
Cu ×2 at 0.3533 0.0000 0.7832
Volume 59.6 Å³ per formula unit, formation energy 20 kJ/mol

### CuSeO3
Space group P2_1/c (No. 14), 40 atoms in the conventional cell
Cell: a = 7.688 Å, b = 8.211 Å, c = 10.507 Å, β = 127.28 °
Cu ×4 at 0.0523 0.7943 0.0279
Cu ×4 at 0.7009 0.3980 0.6162
Se ×4 at 0.4083 0.3647 0.2085
Se ×4 at 0.1448 0.5281 0.8305
O ×4 at 0.2542 0.1985 0.1608
O ×4 at 0.9595 0.4364 0.8438
O ×4 at 0.9711 0.5618 0.6309
O ×4 at 0.8397 0.2834 0.0901
O ×4 at 0.6487 0.2817 0.2680
O ×4 at 0.5380 0.9188 0.1127
Volume 66.0 Å³ per formula unit, formation energy -437 kJ/mol

### NaNdB6O13
Space group P-1 (No. 2), 42 atoms in the conventional cell
Cell: a = 6.855 Å, b = 7.141 Å, c = 10.518 Å, α = 80.05 °, β = 71.86 °, γ = 77.96 °
Na ×2 at 0.8602 0.4363 0.3492
Nd ×2 at 0.2253 0.7493 0.0459
B ×2 at 0.7409 0.7374 0.0474
B ×2 at 0.7067 0.6844 0.8239
B ×2 at 0.9678 0.8720 0.8297
B ×2 at 0.3748 0.7783 0.7448
B ×2 at 0.8101 0.9154 0.3322
B ×2 at 0.3658 0.5059 0.3269
O ×2 at 0.9947 0.9275 0.2321
O ×2 at 0.8405 0.9001 0.9718
O ×2 at 0.4599 0.6144 0.6641
O ×2 at 0.7202 0.6010 0.9661
O ×2 at 0.1662 0.7517 0.8362
O ×2 at 0.8728 0.6403 0.1358
O ×2 at 0.8655 0.7945 0.7585
O ×2 at 0.4949 0.7772 0.8377
O ×2 at 0.2483 0.4971 0.2442
O ×2 at 0.3616 0.9542 0.6534
O ×2 at 0.5214 0.7805 0.1140
O ×2 at 0.2884 0.6485 0.4130
O ×2 at 0.8194 0.7469 0.4209
Volume 237.6 Å³ per formula unit, formation energy -4718 kJ/mol

### BaZrS3
Space group Pnma (No. 62), 20 atoms in the conventional cell
Cell: a = 7.082 Å, b = 9.949 Å, c = 6.953 Å
Ba ×4 at 0.5514 0.2500 0.0119
Zr ×4 at 0.5000 0.0000 0.5000
S ×4 at 0.4950 0.2500 0.5645
S ×8 at 0.7081 0.9664 0.7922
Volume 122.5 Å³ per formula unit, formation energy -1022 kJ/mol

### Na6Y5Nb3P12O48
Space group P1 (No. 1), 222 atoms in the conventional cell
Cell: a = 8.883 Å, b = 15.243 Å, c = 22.973 Å, α = 90.21 °, β = 90.11 °, γ = 90.12 °
Na: neighbours 5 to 8 O at 2.21–3.04 Å
Y: neighbours 6 to 8 O at 2.11–3.08 Å
Nb: neighbours 6 O at 1.88–2.09 Å
P: neighbours 4 O at 1.48–1.60 Å
O: neighbours 1 P at 1.48–1.60 Å, 0 to 1 Nb at 1.88–2.09 Å, 0 to 3 Na at 2.21–3.04 Å, 0 to 2 Y at 2.11–3.08 Å
Volume 1036.8 Å³ per formula unit, formation energy -20750 kJ/mol

### KNaCuH18P4N4O15
Space group Pnma (No. 62), 176 atoms in the conventional cell
Cell: a = 6.305 Å, b = 14.673 Å, c = 19.388 Å
K ×4 at 0.1570 0.7500 0.1611
Na ×4 at 0.2035 0.7500 0.7521
Cu ×4 at 0.0066 0.7500 0.4737
P ×8 at 0.2315 0.5801 0.5375
P ×8 at 0.0509 0.5593 0.3962
H ×8 at 0.0440 0.1978 0.1256
H ×8 at 0.4144 0.5541 0.3137
H ×8 at 0.0905 0.6971 0.9936
H ×8 at 0.1783 0.6994 0.3195
H ×8 at 0.0793 0.0887 0.3095
H ×8 at 0.0214 0.1653 0.3585
H ×8 at 0.3172 0.0197 0.4504
H ×8 at 0.0887 0.5566 0.2425
H ×8 at 0.2144 0.5168 0.1290
N ×8 at 0.2144 0.5332 0.4593
N ×8 at 0.3272 0.5019 0.0922
O ×8 at 0.0625 0.5705 0.1942
O ×4 at 0.2456 0.7500 0.2963
O ×8 at 0.1492 0.5297 0.3293
O ×8 at 0.0447 0.1079 0.0530
O ×8 at 0.0639 0.6540 0.5409
O ×4 at 0.4520 0.7500 0.6565
O ×8 at 0.5007 0.6600 0.1014
O ×4 at 0.1521 0.7500 0.0168
O ×8 at 0.0463 0.1536 0.3099
Volume 448.4 Å³ per formula unit, formation energy -5689 kJ/mol

### Mn3H24O12F8
Space group P-1 (No. 2), 47 atoms in the conventional cell
Cell: a = 6.155 Å, b = 8.919 Å, c = 9.212 Å, α = 110.16 °, β = 102.36 °, γ = 108.30 °
Mn ×1 at 0.0000 0.0000 0.0000
Mn ×2 at 0.8514 0.3042 0.6211
H ×2 at 0.8192 0.6380 0.8255
H ×2 at 0.9026 0.6806 0.0134
H ×2 at 0.5360 0.9152 0.7829
H ×2 at 0.6239 0.1019 0.9308
H ×2 at 0.2240 0.4482 0.5251
H ×2 at 0.3196 0.3494 0.6175
H ×2 at 0.8795 0.1227 0.2937
H ×2 at 0.0215 0.0059 0.3062
H ×2 at 0.3641 0.0992 0.5765
H ×2 at 0.5073 0.2398 0.7660
H ×2 at 0.4648 0.3048 0.0285
H ×2 at 0.7338 0.4073 0.0465
O ×2 at 0.8272 0.7158 0.9339
O ×2 at 0.6586 0.9983 0.8924
O ×2 at 0.2177 0.4134 0.6140
O ×2 at 0.9581 0.0553 0.2370
O ×2 at 0.4862 0.2196 0.6510
O ×2 at 0.5861 0.2985 0.9770
F ×2 at 0.8256 0.5125 0.6474
F ×2 at 0.9977 0.3912 0.8473
F ×2 at 0.8587 0.0889 0.5875
F ×2 at 0.7077 0.2147 0.3945
Volume 420.2 Å³ per formula unit, formation energy -6931 kJ/mol

### MgAl
Space group Fm-3m (No. 225), 8 atoms in the conventional cell
Cell: a = 5.727 Å
Mg ×4 at 0.5000 0.0000 0.0000
Al ×4 at 0.0000 0.5000 0.5000
Volume 47.0 Å³ per formula unit, formation energy 88 kJ/mol
Same arrangement of atoms: CrH, NaH, CaSe, GeSb